# Crystal structures (calculated, from a machine-learned potential, ±0.07 eV per atom)

### TiVTc2
Space group Fm-3m (No. 225), 16 atoms in the conventional cell
Cell: a = 6.098 Å
Ti ×4 at 0.0000 0.0000 0.0000; neighbours 8 Tc at 2.64 Å, 6 V at 3.05 Å
V ×4 at 0.5000 0.0000 0.0000; neighbours 8 Tc at 2.64 Å, 6 Ti at 3.05 Å
Tc ×8 at 0.2500 0.7500 0.2500; neighbours 4 V at 2.64 Å, 4 Ti at 2.64 Å, 6 Tc at 3.05 Å
Volume 56.7 Å³ per formula unit, formation energy -1.81 eV per formula unit

### Ti2VTc
Space group Imm2 (No. 44), 8 atoms in the conventional cell
Cell: a = 3.095 Å, b = 4.420 Å, c = 8.899 Å
Ti ×2 at 0.5000 0.5000 0.1212; neighbours 4 Tc at 2.70 Å, 4 V at 2.84–3.03 Å, 6 Ti at 2.87–3.09 Å
Ti ×2 at 0.0000 0.5000 0.3928; neighbours 4 Tc at 2.63–3.21 Å, 4 V at 2.72 Å, 6 Ti at 2.87–3.09 Å
V ×2 at 0.5000 0.0000 0.3539; neighbours 4 Tc at 2.51–3.31 Å, 8 Ti at 2.72–3.03 Å, 2 V at 3.09 Å
Tc ×2 at 0.0000 0.0000 0.1316; neighbours 4 V at 2.51–3.31 Å, 8 Ti at 2.63–3.21 Å, 2 Tc at 3.09 Å
Volume 60.9 Å³ per formula unit, formation energy -1.02 eV per formula unit

### TiWTc2
Space group Fm-3m (No. 225), 16 atoms in the conventional cell
Cell: a = 6.191 Å
Ti ×4 at 0.0000 0.5000 0.0000; neighbours 8 Tc at 2.68 Å, 6 W at 3.10 Å
Tc ×8 at 0.7500 0.7500 0.2500; neighbours 4 W at 2.68 Å, 4 Ti at 2.68 Å, 6 Tc at 3.10 Å
W ×4 at 0.0000 0.5000 0.5000; neighbours 8 Tc at 2.68 Å, 6 Ti at 3.10 Å
Volume 59.3 Å³ per formula unit, formation energy -1.57 eV per formula unit

### Ti2TcZn
Space group Fm-3m (No. 225), 16 atoms in the conventional cell
Cell: a = 6.230 Å
Ti ×8 at 0.7500 0.7500 0.7500; neighbours 4 Tc at 2.70 Å, 4 Zn at 2.70 Å, 6 Ti at 3.12 Å
Zn ×4 at 0.0000 0.0000 0.0000; neighbours 8 Ti at 2.70 Å, 6 Tc at 3.12 Å
Tc ×4 at 0.0000 0.5000 0.0000; neighbours 8 Ti at 2.70 Å, 6 Zn at 3.12 Å
Volume 60.5 Å³ per formula unit, formation energy -1.31 eV per formula unit

### TcZn2Tl
Space group F-43m (No. 216), 16 atoms in the conventional cell
Cell: a = 6.400 Å
Tl ×4 at 0.7500 0.7500 0.2500; neighbours 4 Tc at 2.77 Å, 10 Zn at 2.77–3.20 Å
Zn ×4 at 0.5000 0.5000 0.5000; neighbours 4 Tl at 2.77 Å, 4 Zn at 2.77 Å, 6 Tc at 3.20 Å
Zn ×4 at 0.7500 0.2500 0.2500; neighbours 4 Tc at 2.77 Å, 4 Zn at 2.77 Å, 6 Tl at 3.20 Å
Tc ×4 at 0.0000 0.0000 0.0000; neighbours 10 Zn at 2.77–3.20 Å, 4 Tl at 2.77 Å
Volume 65.5 Å³ per formula unit, formation energy 1.87 eV per formula unit

### TmTc2
Space group P6_3/mmc (No. 194), 12 atoms in the conventional cell
Cell: a = 5.317 Å, c = 8.742 Å
Tm ×4 at 0.3333 0.6667 0.4376; neighbours 12 Tc at 3.11 Å, 4 Tm at 3.26–3.28 Å
Tc ×2 at 0.0000 0.0000 0.5000; neighbours 6 Tc at 2.70 Å, 6 Tm at 3.12 Å
Tc ×6 at 0.8286 0.1714 0.2500; neighbours 6 Tc at 2.58–2.73 Å, 6 Tm at 3.11 Å
Volume 53.5 Å³ per formula unit, formation energy -0.74 eV per formula unit

### UTc3
Space group P6_3/mmc (No. 194), 8 atoms in the conventional cell
Cell: a = 5.755 Å, c = 4.488 Å
U ×2 at 0.3333 0.6667 0.7500; neighbours 12 Tc at 2.79–2.88 Å, 8 U at 4.01–4.49 Å
Tc ×6 at 0.1662 0.3324 0.2500; neighbours 8 Tc at 2.79–2.89 Å, 4 U at 2.79–2.88 Å
Volume 64.4 Å³ per formula unit, formation energy 0.34 eV per formula unit

### V2WTc
Space group Immm (No. 71), 8 atoms in the conventional cell
Cell: a = 3.051 Å, b = 4.353 Å, c = 8.542 Å
V ×4 at 0.0000 0.5000 0.2526; neighbours 4 Tc at 2.61–3.07 Å, 4 W at 2.64–3.03 Å, 6 V at 2.66–3.05 Å
Tc ×2 at 0.0000 0.0000 0.0000; neighbours 8 V at 2.61–3.07 Å, 4 W at 2.66 Å, 2 Tc at 3.05 Å
W ×2 at 0.5000 0.5000 0.0000; neighbours 8 V at 2.64–3.03 Å, 4 Tc at 2.66 Å, 2 W at 3.05 Å
Volume 56.7 Å³ per formula unit, formation energy -0.85 eV per formula unit